# Relaxed crystal structure (computed, from a machine-learned potential, ±5 kJ/mol per atom)

### NdHo3
Space group Pm-3m (No. 221), 4 atoms in the conventional cell
Cell: a = 4.978 Å
Nd ×1 at 0.5000 0.5000 0.5000; neighbours 12 Ho at 3.52 Å, 6 Nd at 4.98 Å
Ho ×3 at 0.0000 0.5000 0.0000; neighbours 4 Nd at 3.52 Å, 8 Ho at 3.52 Å
Volume 123.4 Å³ per formula unit, formation energy 12 kJ/mol